# Polymorphs of Ba2LaWO6 (computed, machine-learned potential, ±1.5 kcal/mol)

a) P2_1/c, 157.9 Å³ per formula unit, energy above the lowest 0.0 kcal/mol; a = 6.086 Å, b = 6.025 Å, c = 10.543 Å, β = 125.3 °
   Ba (0.247, 0.018, 0.250): 12 O at 2.71–3.46 Å
   La (0.500, 0.500, 0.500): 6 O at 2.34–2.41 Å
   W (0.000, 0.500, 0.000): 6 O at 1.94–2.00 Å
   O (0.163, 0.250, 0.969): 1 W at 1.94 Å, 1 La at 2.41 Å, 4 Ba at 2.74–3.46 Å
   O (0.775, 0.203, 0.531): 1 W at 2.00 Å, 1 La at 2.34 Å, 4 Ba at 2.74–3.45 Å
   O (0.287, 0.493, 0.229): 1 W at 2.00 Å, 1 La at 2.36 Å, 4 Ba at 2.71–3.39 Å
b) Fm-3m, 159.1 Å³ per formula unit, energy above the lowest 3.0 kcal/mol; a = 8.602 Å
   Ba (0.250, 0.250, 0.750): 12 O at 3.05 Å
   La (0.000, 0.000, 0.500): 6 O at 2.34 Å
   W (0.000, 0.000, 0.000): 6 O at 1.96 Å
   O (0.772, 0.000, 0.000): 1 W at 1.96 Å, 1 La at 2.34 Å, 4 Ba at 3.05 Å

# Polymorphs of Sr3LaMn2W2O12 (±13 kJ/mol)

A) P1, 256.4 Å³ per formula unit, energy above the lowest 1.1 kJ/mol
   Sr: 10 to 12 O at 2.47–3.38 Å
   La: 11 to 12 O at 2.39–3.39 Å
   Mn: 6 O at 2.08–2.19 Å
   W: 6 O at 1.90–2.02 Å
   O: 1 W at 1.90–2.02 Å, 1 Mn at 2.08–2.19 Å, 2 to 4 Sr at 2.47–3.38 Å, 0 to 2 La at 2.39–3.39 Å
B) P1, 256.4 Å³ per formula unit, energy above the lowest 0.0 kJ/mol
   Sr: 10 to 12 O at 2.47–3.38 Å
   La: 11 O at 2.39–3.34 Å
   Mn: 6 O at 2.09–2.20 Å
   W: 6 O at 1.90–2.02 Å
   O: 1 W at 1.90–2.02 Å, 1 Mn at 2.09–2.20 Å, 2 to 4 Sr at 2.47–3.38 Å, 0 to 2 La at 2.39–3.34 Å

# Polymorphs of LiLaW2O8 (±1.9 kcal/mol)

A) I-4, 158.9 Å³ per formula unit, energy above the lowest 11.0 kcal/mol
   Li: 4 O at 2.44 Å
   La: 8 O at 2.46–2.51 Å
   W: 4 O at 1.78 Å
   O: 1 W at 1.78 Å, 1 La at 2.46–2.51 Å, 0 to 1 Li at 2.44 Å
B) P-1, 157.7 Å³ per formula unit, energy above the lowest 0.0 kcal/mol
   Li: 4 O at 1.93–2.33 Å
   La: 8 O at 2.43–2.60 Å
   W: 6 O at 1.75–2.28 Å
   O: 1 to 3 W at 1.75–2.28 Å, 0 to 1 Li at 1.93–2.33 Å, 0 to 2 La at 2.43–2.60 Å

# Polymorphs of KBaLaWO6 (±6 kJ/mol)

A) F-43m, 156.5 Å³ per formula unit, energy above the lowest 8.2 kJ/mol
   K: 12 O at 3.03 Å
   Ba: 12 O at 3.03 Å
   La: 6 O at 2.36 Å
   W: 6 O at 1.92 Å
   O: 1 W at 1.92 Å, 1 La at 2.36 Å, 2 Ba at 3.03 Å, 2 K at 3.03 Å
B) Pnnn, 155.2 Å³ per formula unit, energy above the lowest 0.0 kJ/mol
   K: 12 O at 2.79–3.23 Å
   Ba: 12 O at 2.84–3.28 Å
   La: 6 O at 2.37 Å
   W: 6 O at 1.92–1.93 Å
   O: 1 W at 1.92–1.93 Å, 1 La at 2.37 Å, 2 Ba at 2.84–3.28 Å, 2 K at 2.79–3.23 Å